# NaNiF3 polymorphs (computed, ±0.8 kcal/mol)

1) Cmcm, 54.6 Å³ per formula unit, energy above the lowest 1.8 kcal/mol
   Na: 8 F at 2.26–2.54 Å
   Ni: 6 F at 1.98–2.01 Å
   F: 2 Ni at 1.98 Å, 2 Na at 2.26 Å
   F: 2 Ni at 2.01 Å, 3 Na at 2.40–2.54 Å

2) Pnma, 55.7 Å³ per formula unit, energy above the lowest 0.0 kcal/mol
   Na: 8 F at 2.25–2.70 Å
   Ni: 6 F at 2.00 Å
   F: 2 Ni at 2.00 Å, 3 Na at 2.28–2.70 Å
   F: 2 Ni at 2.00 Å, 2 Na at 2.25–2.32 Å

# NaNiHP2O7 polymorphs (±8 kJ/mol)

A) P-1, 124.9 Å³ per formula unit, energy above the lowest 0.0 kJ/mol; a = 6.421 Å, b = 6.487 Å, c = 6.554 Å, α = 67.0 °, β = 83.9 °, γ = 87.6 °
   Na: 7 O at 2.34–2.97 Å
   Ni: 6 O at 2.02–2.15 Å
   P: 4 O at 1.50–1.60 Å
   H: 1 O at 1.03 Å
   O: 1 to 2 P at 1.50–1.60 Å, 0 to 2 Ni at 2.02–2.15 Å, 0 to 2 Na at 2.34–2.97 Å, 0 to 1 H at 1.03 Å

B) P1, 124.9 Å³ per formula unit, energy above the lowest 1.0 kJ/mol; a = 6.430 Å, b = 6.495 Å, c = 18.088 Å, α = 86.5 °, β = 83.9 °, γ = 87.5 °
   Na: 7 to 8 O at 2.26–3.04 Å
   Ni: 6 O at 2.00–2.17 Å
   P: 4 O at 1.49–1.63 Å
   H: 1 O at 1.02–1.04 Å
   O: 1 to 2 P at 1.49–1.63 Å, 0 to 2 Na at 2.26–3.04 Å, 0 to 2 Ni at 2.00–2.17 Å, 0 to 1 H at 1.02–1.04 Å

# NaNiPO4 polymorphs (±7 meV/atom)

a) Cmcm, 72.4 Å³ per formula unit, relative energy 14 meV/atom; a = 5.260 Å, b = 8.302 Å, c = 6.630 Å
   Na (0.500, 0.313, 0.250): 10 O at 2.19–2.93 Å
   Ni (0.000, 0.500, 0.000): 6 O at 1.98–2.19 Å
   P (0.500, 0.338, 0.750): 4 O at 1.51–1.56 Å
   O (0.260, 0.449, 0.750): 1 P at 1.56 Å, 2 Ni at 2.19 Å, 2 Na at 2.34–2.57 Å
   O (0.500, 0.233, 0.936): 1 P at 1.51 Å, 1 Ni at 1.98 Å, 3 Na at 2.19–2.93 Å
b) Pnma, 75.0 Å³ per formula unit, relative energy 15 meV/atom; a = 10.089 Å, b = 6.068 Å, c = 4.900 Å
   Na (0.000, 0.500, 0.500): 6 O at 2.27–2.35 Å
   Ni (0.280, 0.750, 0.493): 6 O at 2.02–2.19 Å
   P (0.107, 0.750, 0.939): 4 O at 1.52–1.56 Å
   O (0.037, 0.250, 0.159): 1 P at 1.54 Å, 1 Ni at 2.02 Å, 2 Na at 2.29 Å
   O (0.115, 0.750, 0.249): 1 P at 1.52 Å, 1 Ni at 2.05 Å, 2 Na at 2.27 Å
   O (0.178, 0.551, 0.802): 1 P at 1.56 Å, 2 Ni at 2.09–2.19 Å, 1 Na at 2.35 Å
c) Pnma, 81.4 Å³ per formula unit, relative energy 0 meV/atom; a = 11.128 Å, b = 6.339 Å, c = 4.619 Å
   Na (0.224, 0.250, 0.978): 6 O at 2.29–2.53 Å
   Ni (0.000, 0.000, 0.500): 6 O at 2.05–2.14 Å
   P (0.079, 0.750, 0.909): 4 O at 1.53–1.57 Å
   O (0.048, 0.250, 0.242): 1 P at 1.57 Å, 2 Ni at 2.05 Å, 1 Na at 2.31 Å
   O (0.071, 0.750, 0.241): 1 P at 1.54 Å, 2 Ni at 2.14 Å, 1 Na at 2.53 Å
   O (0.140, 0.949, 0.790): 1 P at 1.53 Å, 1 Ni at 2.08 Å, 2 Na at 2.29–2.45 Å